## Relaxed crystal structures (computed, ±0.03 eV/atom)

### Pb3Bi2S6
Space group Cmcm (No. 63), 44 atoms in the conventional cell
Cell: a = 4.067 Å, b = 13.303 Å, c = 20.536 Å
Bi ×8 at 0.5000 0.4166 0.8676
Pb ×8 at 0.5000 0.1437 0.9528
Pb ×4 at 0.0000 0.1855 0.7500
S ×4 at 0.5000 0.3307 0.7500
S ×8 at 0.5000 0.0495 0.8352
S ×8 at 0.0000 0.2704 0.8935
S ×4 at 0.0000 0.0000 0.0000
Volume 277.8 Å³ per formula unit, formation energy -0.390 eV/atom

### Pb6Bi2S9
Space group Pm (No. 6), 34 atoms in the conventional cell
Cell: a = 4.100 Å, b = 31.163 Å, c = 7.072 Å, β = 106.84 °
Bi ×2 at 0.3235 0.5759 0.6492
Bi ×2 at 0.6715 0.9240 0.3510
Pb ×1 at 0.4096 0.0000 0.8276
Pb ×1 at 0.5851 0.5000 0.1724
Pb ×2 at 0.4999 0.2500 1.0000
Pb ×2 at 0.2271 0.1917 0.4547
Pb ×2 at 0.7726 0.3082 0.5452
Pb ×2 at 0.0505 0.6319 0.1010
Pb ×2 at 0.9489 0.8680 0.8991
S ×2 at 0.4147 0.6628 0.8278
S ×2 at 0.5875 0.8372 0.1723
S ×2 at 0.1414 0.7249 0.2811
S ×2 at 0.8605 0.7751 0.7190
S ×1 at 0.7684 0.0000 0.5393
S ×1 at 0.2301 0.5000 0.4607
S ×2 at 0.9577 0.5541 0.9139
S ×2 at 0.0450 0.9459 0.0861
S ×2 at 0.6881 0.5986 0.3744
S ×2 at 0.3148 0.9014 0.6257
Volume 432.4 Å³ per formula unit, formation energy -0.423 eV/atom